## Crystal structures (computed, ±0.05 eV/atom)

Mg4Si3
Space group P1 (No. 1), 14 atoms in the conventional cell
Cell: a = 5.661 Å, b = 6.673 Å, c = 8.047 Å, α = 81.27 °, β = 76.89 °, γ = 68.08 °
Mg ×1 at 0.5790 0.7261 0.6121; neighbours 5 Si at 2.72–3.04 Å, 5 Mg at 3.07–3.47 Å
Mg ×1 at 0.1520 0.0024 0.8813; neighbours 5 Si at 2.62–2.72 Å, 5 Mg at 2.86–3.15 Å
Mg ×1 at 0.4056 0.0917 0.2669; neighbours 5 Si at 2.68–3.04 Å, 6 Mg at 3.05–3.47 Å
Mg ×1 at 0.2729 0.5734 0.4053; neighbours 6 Si at 2.65–3.11 Å, 5 Mg at 3.15–3.49 Å
Mg ×1 at 0.8631 0.2116 0.5006; neighbours 4 Si at 2.80–3.03 Å, 5 Mg at 3.10–3.49 Å
Mg ×1 at 0.6291 0.0657 0.8651; neighbours 3 Si at 2.76–2.81 Å, 7 Mg at 2.86–3.39 Å
Mg ×1 at 0.2088 0.5170 0.9965; neighbours 4 Si at 2.76–2.91 Å, 6 Mg at 3.08–3.48 Å
Mg ×1 at 0.7563 0.3456 0.0905; neighbours 4 Si at 2.66–2.81 Å, 7 Mg at 2.95–3.41 Å
Si ×1 at 0.0598 0.7527 0.7009; neighbours 1 Si at 2.45 Å, 6 Mg at 2.62–3.04 Å
Si ×1 at 0.7903 0.6575 0.2731; neighbours 2 Si at 2.47–2.51 Å, 6 Mg at 2.75–3.11 Å
Si ×1 at 0.4583 0.7622 0.0918; neighbours 2 Si at 2.47–2.50 Å, 6 Mg at 2.62–2.81 Å
Si ×1 at 0.9649 0.4172 0.7540; neighbours 2 Si at 2.45 Å, 5 Mg at 2.70–2.91 Å
Si ×1 at 0.3671 0.1838 0.5890; neighbours 1 Si at 2.45 Å, 7 Mg at 2.70–3.03 Å
Si ×1 at 0.9928 0.9431 0.2231; neighbours 2 Si at 2.50 Å, 6 Mg at 2.69–3.04 Å
Volume 137.0 Å³ per formula unit, formation energy 0.057 eV/atom

Sr2P7I
Space group P2_13 (No. 198), 40 atoms in the conventional cell
Cell: a = 9.888 Å
Sr ×4 at 0.6538 0.1538 0.3462; neighbours 12 P at 3.15–3.34 Å, 1 I at 3.33 Å
Sr ×4 at 0.4013 0.9013 0.5987; neighbours 7 P at 3.11–3.77 Å, 3 I at 3.53 Å
P ×4 at 0.2198 0.7198 0.7802; neighbours 3 P at 2.18 Å, 1 Sr at 3.11 Å
P ×12 at 0.8104 0.9656 0.1430; neighbours 2 P at 2.16–2.18 Å, 3 Sr at 3.15–3.18 Å
P ×12 at 0.8579 0.9557 0.5280; neighbours 3 P at 2.16–2.28 Å, 3 Sr at 3.33–3.77 Å
I ×4 at 0.8484 0.3484 0.1516; neighbours 4 Sr at 3.33–3.53 Å
Volume 241.7 Å³ per formula unit, formation energy -0.787 eV/atom
Same arrangement of atoms: Sr2P7Br

As2S3
Space group P-1 (No. 2), 20 atoms in the conventional cell
Cell: a = 5.741 Å, b = 8.634 Å, c = 10.148 Å, α = 78.29 °, β = 76.34 °, γ = 89.88 °
As ×2 at 0.6077 0.6361 0.3290; neighbours 3 S at 2.27 Å
As ×2 at 0.1866 0.8221 0.1626; neighbours 3 S at 2.26–2.27 Å
As ×2 at 0.6203 0.3187 0.1661; neighbours 3 S at 2.25–2.27 Å
As ×2 at 0.0630 0.1346 0.3331; neighbours 3 S at 2.27 Å
S ×2 at 0.0943 0.0795 0.1201; neighbours 2 As at 2.26 Å
S ×2 at 0.4995 0.8830 0.2447; neighbours 2 As at 2.26–2.27 Å
S ×2 at 0.2415 0.3815 0.2530; neighbours 2 As at 2.25–2.27 Å
S ×2 at 0.9449 0.7246 0.3759; neighbours 2 As at 2.27 Å
S ×2 at 0.6868 0.2241 0.3792; neighbours 2 As at 2.27 Å
S ×2 at 0.7534 0.5754 0.1179; neighbours 2 As at 2.26 Å
Volume 119.5 Å³ per formula unit, formation energy -0.177 eV/atom